# Crystal structures (computed, machine-learned potential, ±0.05 eV/atom)

### Fe9O10
Space group P-1 (No. 2), 19 atoms in the conventional cell
Cell: a = 5.227 Å, b = 6.020 Å, c = 6.726 Å, α = 102.97 °, β = 97.55 °, γ = 107.42 °
Fe ×1 at 0.0000 0.5000 0.0000
Fe ×2 at 0.3758 0.2913 0.8004
Fe ×2 at 0.4129 0.8063 0.8033
Fe ×2 at 0.2016 0.9068 0.3831
Fe ×2 at 0.1902 0.3885 0.3859
O ×2 at 0.6729 0.6347 0.9027
O ×2 at 0.1090 0.4458 0.7026
O ×2 at 0.1212 0.9437 0.6814
O ×2 at 0.6824 0.1703 0.8915
O ×2 at 0.5034 0.2652 0.5160
Volume 192.2 Å³ per formula unit, formation energy −1.451 eV/atom

### Sc2Ni12P7
Space group P-6 (No. 174), 21 atoms in the conventional cell
Cell: a = 8.983 Å, c = 3.557 Å
Sc ×1 at 0.0000 0.0000 0.5000
Sc ×1 at 0.6667 0.3333 0.0000
Ni ×3 at 0.7174 0.1019 0.5000
Ni ×3 at 0.5531 0.7612 0.5000
Ni ×3 at 0.0571 0.5461 0.0000
Ni ×3 at 0.2712 0.0406 0.0000
P ×1 at 0.3333 0.6667 0.0000
P ×3 at 0.7463 0.9596 0.0000
P ×3 at 0.9209 0.3741 0.5000
Volume 248.6 Å³ per formula unit, formation energy −0.801 eV/atom

### PrAsS
Space group Pnma (No. 62), 12 atoms in the conventional cell
Cell: a = 17.233 Å, b = 3.890 Å, c = 3.960 Å
Pr ×4 at 0.8541 0.7500 0.2293
As ×4 at 0.5019 0.2500 0.2073
S ×4 at 0.6857 0.7500 0.2317
Volume 66.4 Å³ per formula unit, formation energy −1.847 eV/atom

### LiLa3Ti4O12
Space group I4/mmm (No. 139), 40 atoms in the conventional cell
Cell: a = 5.497 Å, c = 15.564 Å
Li ×2 at 0.5000 0.5000 0.0000
La ×4 at 0.5000 0.5000 0.2480
La ×2 at 0.5000 0.5000 0.5000
Ti ×8 at 0.0000 0.5000 0.3769
O ×4 at 0.0000 0.5000 0.5000
O ×16 at 0.7444 0.2556 0.3707
O ×4 at 0.0000 0.5000 0.2500
Volume 235.2 Å³ per formula unit, formation energy −3.398 eV/atom

### NaCoP3O9
Space group I-43d (No. 220), 224 atoms in the conventional cell
Cell: a = 14.510 Å
Na ×16 at 0.6100 0.6100 0.6100
Co ×16 at 0.7348 0.7348 0.7348
P ×48 at 0.3644 0.6417 0.5780
O ×48 at 0.3603 0.7271 0.6339
O ×48 at 0.3483 0.6721 0.4730
O ×48 at 0.5822 0.5836 0.4473
Volume 190.9 Å³ per formula unit, formation energy −2.371 eV/atom

### Ca3Al2TiSi3O13F2
Space group P1 (No. 1), 48 atoms in the conventional cell
Cell: a = 5.352 Å, b = 6.939 Å, c = 14.629 Å, α = 83.81 °, β = 87.02 °, γ = 75.59 °
Ca ×1 at 0.6128 0.4749 0.7746
Ca ×1 at 0.2803 0.8045 0.4458
Ca ×1 at 0.9434 0.1380 0.1138
Ca ×1 at 0.7194 0.1971 0.5543
Ca ×1 at 0.3880 0.5288 0.2253
Ca ×1 at 0.0544 0.8543 0.8870
Ti ×1 at 0.4951 0.9901 0.9988
Ti ×1 at 0.5057 0.4879 0.0009
Al ×1 at 0.1659 0.3326 0.6645
Al ×1 at 0.1658 0.8330 0.6650
Al ×1 at 0.8340 0.6690 0.3354
Al ×1 at 0.8335 0.1687 0.3351
Si ×1 at 0.5861 0.9778 0.7670
Si ×1 at 0.2522 0.3138 0.4388
Si ×1 at 0.9229 0.6447 0.1102
Si ×1 at 0.7476 0.6879 0.5612
Si ×1 at 0.4128 0.0240 0.2331
Si ×1 at 0.0785 0.3546 0.8897
O ×1 at 0.4582 0.8175 0.5867
O ×1 at 0.5035 0.1864 0.6995
O ×1 at 0.1240 0.1542 0.2572
O ×1 at 0.2819 0.3657 0.5430
O ×1 at 0.3741 0.8441 0.7648
O ×1 at 0.1720 0.5219 0.3706
O ×1 at 0.9584 0.8224 0.5645
O ×1 at 0.0470 0.2997 0.7864
O ×1 at 0.7990 0.5011 0.9142
O ×1 at 0.9525 0.7024 0.2132
O ×1 at 0.0414 0.1793 0.4355
O ×1 at 0.8525 0.8450 0.0381
O ×1 at 0.8280 0.4797 0.6292
O ×1 at 0.6243 0.1579 0.2356
O ×1 at 0.7178 0.6362 0.4570
O ×1 at 0.6023 0.2262 0.0219
O ×1 at 0.8744 0.8463 0.7426
O ×1 at 0.6182 0.0348 0.8706
O ×1 at 0.7123 0.5113 0.1083
O ×1 at 0.4962 0.8152 0.3005
O ×1 at 0.2915 0.4861 0.8921
O ×1 at 0.3824 0.9670 0.1294
O ×1 at 0.5416 0.1840 0.4135
O ×1 at 0.3991 0.7743 0.9773
O ×1 at 0.1454 0.1543 0.9617
O ×1 at 0.2041 0.5020 0.0859
F ×1 at 0.2534 0.5605 0.6880
F ×1 at 0.9216 0.8966 0.3585
F ×1 at 0.0780 0.1049 0.6415
F ×1 at 0.7466 0.4413 0.3121
Volume 261.5 Å³ per formula unit, formation energy −3.505 eV/atom